Crystal structure (calculated, ±0.7 kcal/mol per atom)

CrF6
Space group R-3 (No. 148), 21 atoms in the conventional cell
Cell: a = 4.809 Å, c = 13.172 Å
Cr ×3 at 0.0000 0.0000 0.0000; neighbours 6 F at 1.73 Å
F ×18 at 0.2908 0.2961 0.0758; neighbours 1 Cr at 1.73 Å
Volume 87.9 Å³ per formula unit, formation energy -283 kcal/mol